GLuIn2 in Fm-3m (No. 225): G = Nd, Pm, Dy, Ho and Yb (calculated, ±0.05 eV per atom)

compound,a (Å),G–In distance (Å),formation energy from the elements (eV per formula unit)
NdLuIn2,7.468,3.23,-2.24
PmLuIn2,7.449,3.23,-2.22
DyLuIn2,7.368,3.19,-2.16
HoLuIn2,7.352,3.18,-2.17
YbLuIn2,7.422,3.21,-1.99


MDyIn2 in Fm-3m (No. 225): M = Nd, Pm, Sm, Tb and Lu

| compound | a (Å) | M–In distance (Å) | formation energy from the elements (eV per formula unit) |
| --- | --- | --- | --- |
| NdDyIn2 | 7.532 | 3.26 | −2.42 |
| PmDyIn2 | 7.512 | 3.25 | −2.41 |
| SmDyIn2 | 7.502 | 3.25 | −2.42 |
| TbDyIn2 | 7.444 | 3.22 | −2.38 |
| LuDyIn2 | 7.368 | 3.19 | −2.16 |